Relaxed crystal structure (computed, machine-learned potential, ±0.03 eV/atom)

BaBiClO2
Space group Cmcm (No. 63), 20 atoms in the conventional cell
Cell: a = 5.857 Å, b = 12.842 Å, c = 5.661 Å
Ba ×4 at 0.0000 0.3784 0.2500; neighbours 4 O at 2.65 Å, 4 Cl at 3.26–3.38 Å
Bi ×4 at 0.0000 0.0766 0.2500; neighbours 4 O at 2.17 Å
Cl ×4 at 0.5000 0.2473 0.2500; neighbours 4 Ba at 3.26–3.38 Å
O ×8 at 0.7739 0.0000 0.0000; neighbours 2 Bi at 2.17 Å, 2 Ba at 2.65 Å
Volume 106.4 Å³ per formula unit, formation energy -2.226 eV/atom